Isostructural Gd2ZnX, X = Al, Ga, In and Tl, Fm-3m (No. 225) (computed, machine-learned potential, ±5 kJ/mol per atom)

| compound | a (Å) | volume per formula unit (Å³) | energy of formation (kJ/mol) |
| --- | --- | --- | --- |
| Gd2ZnAl | 7.209 | 93.7 | -155 |
| Gd2ZnGa | 7.149 | 91.3 | -201 |
| Gd2ZnIn | 7.362 | 99.8 | -184 |
| Gd2ZnTl | 7.397 | 101.2 | -167 |

---

Isostructural Gd2CdG, G = Al, In and Tl, Fm-3m (No. 225)

| compound | a (Å) | volume per formula unit (Å³) | G–Gd distance (Å) | formation energy from the elements (kJ/mol) |
| --- | --- | --- | --- | --- |
| Gd2CdAl | 7.360 | 99.7 | 3.19 | -154 |
| Gd2CdIn | 7.487 | 104.9 | 3.24 | -193 |
| Gd2CdTl | 7.510 | 105.9 | 3.25 | -177 |